## Isostructural MgE3, E = Al, Ga, In and Tl, I4/mmm (No. 139) (calculated, ±0.05 eV/atom)

| compound | a (Å) | c (Å) | volume per formula unit (Å³) | shortest distance from E (Å) | formation energy from the elements (eV/atom) |
| --- | --- | --- | --- | --- | --- |
| MgAl3 | 4.112 | 8.322 | 70.4 | 2.91 | 0.005 |
| MgGa3 | 4.099 | 8.596 | 72.2 | 2.90 | -0.078 |
| MgIn3 | 4.514 | 9.366 | 95.4 | 3.19 | -0.058 |
| MgTl3 | 4.610 | 9.629 | 102.3 | 3.26 | -0.016 |

---

## Isostructural Mg3R, R = Al, Ga and In, P6_3/mmc (No. 194) (±5 kJ/mol per atom)

| compound | a (Å) | c (Å) | volume per formula unit (Å³) | R–Mg distance (Å) | energy of formation (kJ/mol) |
| --- | --- | --- | --- | --- | --- |
| Mg3Al | 6.187 | 5.001 | 82.9 | 3.06 | 0 |
| Mg3Ga | 6.145 | 4.944 | 80.8 | 3.03 | -33 |
| Mg3In | 6.309 | 5.130 | 88.4 | 3.14 | -35 |

---

## Isostructural Mg2L, L = Eu, Gd, Ho, Er, Tm and Yb, Fd-3m (No. 227)

compound,a (Å),L–Mg distance (Å),energy of formation (kJ/mol)
Mg2Eu,8.935,3.70,−37
Mg2Gd,8.550,3.54,−30
Mg2Ho,8.467,3.51,−28
Mg2Er,8.448,3.50,−25
Mg2Tm,8.444,3.50,−24
Mg2Yb,8.744,3.62,−31